Relaxed crystal structures (computed, from a machine-learned potential, ±0.03 eV/atom)

### HgCrO4
Space group P2_1/c (No. 14), 24 atoms in the conventional cell
Cell: a = 5.473 Å, b = 8.463 Å, c = 8.884 Å, β = 124.49 °
Cr ×4 at 0.3902 0.3127 0.1647
Hg ×4 at 0.9074 0.4627 0.6589
O ×4 at 0.7279 0.2804 0.2242
O ×4 at 0.2300 0.4333 0.9949
O ×4 at 0.1995 0.3598 0.6057
O ×4 at 0.4071 0.1096 0.8456
Volume 84.8 Å³ per formula unit, formation energy −1.237 eV/atom

---

### HgCr2O4
Space group Fd-3m (No. 227), 56 atoms in the conventional cell, origin choice 2
Cell: a = 8.641 Å
Cr ×16 at 0.2500 0.2500 0.0000
Hg ×8 at 0.6250 0.1250 0.1250
O ×32 at 0.2702 0.2702 0.7702
Volume 80.6 Å³ per formula unit, formation energy −1.824 eV/atom

---

### Hg3CrO5
Space group Pca2_1 (No. 29), 72 atoms in the conventional cell
Cell: a = 11.419 Å, b = 9.339 Å, c = 10.330 Å
Cr ×4 at 0.3655 0.9442 0.5787
Cr ×4 at 0.3529 0.4479 0.5769
Hg ×4 at 0.7532 0.2671 0.8274
Hg ×4 at 0.4116 0.4224 0.9052
Hg ×4 at 0.5868 0.2484 0.5779
Hg ×4 at 0.3843 0.0624 0.2647
Hg ×4 at 0.4096 0.3334 0.2417
Hg ×4 at 0.1354 0.1593 0.4305
O ×4 at 0.3548 0.0079 0.7265
O ×4 at 0.5165 0.9898 0.0036
O ×4 at 0.8940 0.1680 0.2603
O ×4 at 0.0927 0.6557 0.3989
O ×4 at 0.3654 0.5074 0.4245
O ×4 at 0.8783 0.2283 0.5882
O ×4 at 0.7328 0.4897 0.6478
O ×4 at 0.6569 0.7246 0.0708
O ×4 at 0.4748 0.4864 0.6642
O ×4 at 0.2424 0.9749 0.4905
Volume 137.7 Å³ per formula unit, formation energy −0.990 eV/atom

---

### HgCrO4
Space group C2/c (No. 15), 24 atoms in the conventional cell
Cell: a = 5.740 Å, b = 9.028 Å, c = 7.112 Å, β = 96.31 °
Cr ×4 at 0.5000 0.1221 0.7500
Hg ×4 at 0.5000 0.5000 0.5000
O ×8 at 0.7468 0.9861 0.2667
O ×8 at 0.4998 0.7767 0.0636
Volume 91.6 Å³ per formula unit, formation energy −1.235 eV/atom

---

### Hg5CrO6
Space group C2/c (No. 15), 48 atoms in the conventional cell
Cell: a = 11.197 Å, b = 11.649 Å, c = 6.566 Å, β = 98.73 °
Cr ×4 at 0.5000 0.8159 0.7500
Hg ×8 at 0.7272 0.0772 0.6971
Hg ×8 at 0.3379 0.2754 0.7091
Hg ×4 at 0.5000 0.5000 0.0000
O ×8 at 0.6231 0.8970 0.7938
O ×8 at 0.4956 0.7320 0.9539
O ×8 at 0.1427 0.9514 0.8619
Volume 211.6 Å³ per formula unit, formation energy −0.833 eV/atom

---

### Hg3CrS2O4
Space group P2_1/c (No. 14), 40 atoms in the conventional cell
Cell: a = 7.492 Å, b = 14.775 Å, c = 7.377 Å, β = 118.26 °
Cr ×4 at 0.6261 0.4055 0.3960
Hg ×4 at 0.1037 0.3568 0.4172
Hg ×4 at 0.8215 0.5411 0.1252
Hg ×4 at 0.4039 0.8331 0.6062
S ×4 at 0.0697 0.6047 0.9385
S ×4 at 0.7599 0.8135 0.7313
O ×4 at 0.1697 0.5370 0.4464
O ×4 at 0.3018 0.8123 0.1818
O ×4 at 0.4898 0.1249 0.0075
O ×4 at 0.5041 0.9705 0.3071
Volume 179.8 Å³ per formula unit, formation energy −0.902 eV/atom

---

### HgCr2S4
Space group P2/m (No. 10), 7 atoms in the conventional cell
Cell: a = 5.926 Å, b = 3.562 Å, c = 6.564 Å, β = 100.92 °
Cr ×1 at 0.5000 0.5000 0.5000
Cr ×1 at 0.0000 0.0000 0.5000
Hg ×1 at 0.0000 0.0000 0.0000
S ×2 at 0.3023 0.0000 0.3011
S ×2 at 0.7958 0.5000 0.2920
Volume 136.1 Å³ per formula unit, formation energy −0.657 eV/atom

---

### HgCr2S4
Space group Pca2_1 (No. 29), 56 atoms in the conventional cell
Cell: a = 12.001 Å, b = 7.256 Å, c = 11.944 Å
Cr ×4 at 0.6147 0.7754 0.6988
Cr ×4 at 0.6296 0.3931 0.3332
Cr ×4 at 0.6265 0.5276 0.9698
Cr ×4 at 0.6441 0.0064 0.9683
Hg ×4 at 0.6062 0.2968 0.6471
Hg ×4 at 0.5973 0.8727 0.2900
S ×4 at 0.5249 0.7895 0.8795
S ×4 at 0.5415 0.4467 0.1569
S ×4 at 0.4593 0.3646 0.9212
S ×4 at 0.5063 0.0034 0.1177
S ×4 at 0.7589 0.7665 0.5482
S ×4 at 0.7455 0.2811 0.4928
S ×4 at 0.7170 0.0220 0.7854
S ×4 at 0.7048 0.5276 0.7884
Volume 130.0 Å³ per formula unit, formation energy −0.526 eV/atom

---

Relaxed crystal structure (±3 kJ/mol per atom)

HgCr2S4
Space group Pnma (No. 62), 28 atoms in the conventional cell
Cell: a = 12.289 Å, b = 3.511 Å, c = 11.504 Å
Cr ×4 at 0.5896 0.7500 0.0846; neighbours 6 S at 2.36–2.44 Å
Cr ×4 at 0.6745 0.7500 0.7102; neighbours 6 S at 2.35–2.53 Å
Hg ×4 at 0.6305 0.2500 0.4228; neighbours 7 S at 2.45–3.07 Å
S ×4 at 0.5691 0.2500 0.6250; neighbours 2 Cr at 2.39 Å, 3 Hg at 2.45–3.07 Å
S ×4 at 0.5416 0.7500 0.8786; neighbours 4 Cr at 2.42–2.53 Å
S ×4 at 0.6917 0.7500 0.2667; neighbours 3 Cr at 2.44–2.49 Å, 2 Hg at 2.62 Å
S ×4 at 0.7128 0.2500 0.0450; neighbours 3 Cr at 2.35 Å, 2 Hg at 2.96 Å
Volume 124.1 Å³ per formula unit, formation energy -433 kJ/mol